Crystal structures of MgZn2Fe4S8 (calculated, ±10 kJ/mol)

a) Cm, 294.5 Å³ per formula unit, energy above the lowest 155.4 kJ/mol; a = 14.119 Å, b = 6.916 Å, c = 6.916 Å, β = 119.3 °
   Mg: 4 S at 2.35 Å
   Zn: 4 S at 2.30–2.44 Å
   Fe: 5 S at 2.28–2.45 Å
   S: 2 to 3 Fe at 2.28–2.45 Å, 1 Zn at 2.30–2.44 Å, 0 to 1 Mg at 2.35 Å
b) R-3m, 265.3 Å³ per formula unit, energy above the lowest 0.0 kJ/mol; a = 7.072 Å, c = 18.377 Å
   Mg: 6 S at 2.58 Å
   Zn: 4 S at 2.23–2.40 Å
   Fe: 6 S at 2.38–2.53 Å
   S: 1 Zn at 2.23–2.40 Å, 3 Fe at 2.38–2.53 Å, 0 to 1 Mg at 2.58 Å


Crystal structures of MgZn2Mn2O6 (±1.7 kcal/mol)

a) P-1, 113.7 Å³ per formula unit, energy above the lowest 18.1 kcal/mol; a = 5.020 Å, b = 5.044 Å, c = 5.626 Å, α = 70.1 °, β = 64.9 °, γ = 63.8 °
   Mg (0.000, 0.000, 0.000): 6 O at 1.98–2.14 Å
   Mn (0.663, 0.638, 0.057): 6 O at 1.90–2.57 Å
   Zn (0.813, 0.814, 0.523): 5 O at 2.00–2.28 Å
   O (0.259, 0.591, 0.207): 2 Mn at 1.93–2.00 Å, 1 Mg at 2.14 Å, 2 Zn at 2.16–2.28 Å
   O (0.980, 0.247, 0.218): 2 Mn at 1.97–2.12 Å, 1 Mg at 1.98 Å, 1 Zn at 2.00 Å
   O (0.603, 0.911, 0.253): 2 Mn at 1.90–2.57 Å, 2 Zn at 2.01–2.07 Å, 1 Mg at 2.04 Å
b) P-1, 115.6 Å³ per formula unit, energy above the lowest 0.0 kcal/mol; a = 4.964 Å, b = 5.202 Å, c = 5.610 Å, α = 67.8 °, β = 66.2 °, γ = 64.1 °
   Mg (0.500, 0.500, 0.500): 6 O at 1.99–2.12 Å
   Mn (0.666, 0.695, 0.957): 6 O at 1.90–2.60 Å
   Zn (0.925, 0.876, 0.345): 4 O at 1.92–2.14 Å
   O (0.952, 0.260, 0.290): 2 Mn at 1.90–2.60 Å, 2 Zn at 1.96–2.14 Å, 1 Mg at 2.12 Å
   O (0.610, 0.877, 0.229): 1 Zn at 1.92 Å, 2 Mn at 1.95–2.16 Å, 1 Mg at 2.11 Å
   O (0.319, 0.566, 0.215): 2 Mn at 1.90–1.95 Å, 1 Zn at 1.99 Å, 1 Mg at 1.99 Å
c) R3, 113.1 Å³ per formula unit, energy above the lowest 9.6 kcal/mol; a = 5.114 Å, c = 14.984 Å
   Mg (0.000, 0.000, 0.298): 6 O at 2.00–2.25 Å
   Mn (0.333, 0.667, 0.149): 6 O at 2.11–2.16 Å, 1 Mn at 2.61 Å
   Mn (0.333, 0.667, 0.323): 6 O at 1.91 Å, 1 Mn at 2.61 Å
   Zn (0.000, 0.000, 0.026): 3 O at 1.98 Å
   Zn (0.667, 0.333, 0.172): 6 O at 2.05–2.24 Å
   O (0.380, 0.363, 0.064): 2 Mn at 1.91–2.11 Å, 2 Zn at 1.98–2.24 Å, 1 Mg at 2.25 Å
   O (0.628, 0.646, 0.249): 2 Mn at 1.92–2.16 Å, 1 Mg at 2.00 Å, 1 Zn at 2.05 Å


Crystal structures of MgZn2Mn3O8 (±9 kJ/mol)

A) P1, 143.8 Å³ per formula unit, energy above the lowest 0.0 kJ/mol; a = 5.052 Å, b = 5.488 Å, c = 5.876 Å, α = 62.8 °, β = 86.1 °, γ = 82.9 °
   Mg: 6 O at 2.03–2.17 Å
   Mn: 6 O at 1.88–2.33 Å
   Zn: 4 O at 1.92–2.07 Å
   O: 2 to 3 Mn at 1.88–2.33 Å, 0 to 2 Zn at 1.92–2.07 Å, 0 to 1 Mg at 2.03–2.17 Å
B) Cm, 153.5 Å³ per formula unit, energy above the lowest 100.3 kJ/mol; a = 9.780 Å, b = 5.559 Å, c = 5.646 Å, β = 90.4 °
   Mg: 4 O at 1.89–1.98 Å
   Mn: 5 to 6 O at 1.86–2.11 Å, 0 to 2 Mn at 2.78 Å
   Zn: 5 O at 1.88–2.12 Å
   O: 0 to 2 Zn at 1.88–2.12 Å, 0 to 1 Mg at 1.89–1.98 Å, 1 to 3 Mn at 1.86–2.11 Å
C) P1, 154.2 Å³ per formula unit, energy above the lowest 78.9 kJ/mol; a = 5.195 Å, b = 5.767 Å, c = 5.888 Å, α = 61.0 °, β = 88.4 °, γ = 90.0 °
   Mg: 4 O at 1.88–2.05 Å
   Mn: 6 O at 1.88–2.27 Å
   Zn: 5 to 6 O at 1.97–2.28 Å
   O: 2 to 3 Mn at 1.88–2.27 Å, 0 to 2 Zn at 1.97–2.28 Å, 0 to 1 Mg at 1.88–2.05 Å
D) C2/m, 154.6 Å³ per formula unit, energy above the lowest 50.6 kJ/mol; a = 10.342 Å, b = 5.703 Å, c = 5.246 Å, β = 92.4 °
   Mg: 6 O at 2.03 Å
   Mn: 6 O at 1.91–2.28 Å
   Zn: 3 O at 1.93–1.98 Å
   O: 2 to 3 Mn at 1.91–2.28 Å, 0 to 1 Zn at 1.93–1.98 Å, 0 to 1 Mg at 2.03 Å